# Relaxed crystal structure (calculated, machine-learned potential, ±1.2 kcal/mol per atom)

Er3Ir4Si13
Space group Pm-3n (No. 223), 40 atoms in the conventional cell
Cell: a = 8.665 Å
Er ×6 at 0.5000 0.0000 0.2500; neighbours 4 Ir at 3.06 Å, 12 Si at 3.06–3.17 Å, 2 Er at 4.33 Å
Si ×2 at 0.0000 0.0000 0.0000
Si ×24 at 0.2900 0.8638 0.0000; neighbours 1 Si at 2.36 Å, 2 Ir at 2.41 Å, 3 Er at 3.06–3.17 Å
Ir ×8 at 0.2500 0.7500 0.2500; neighbours 6 Si at 2.41 Å, 3 Er at 3.06 Å
Volume 325.2 Å³ per formula unit, formation energy -273 kcal/mol
Same arrangement of atoms: Tm3Ir4Ge13, Ho3Os4Ge13, Er3Co4Ge13, Ce3Ir4Ge13

# Relaxed crystal structures (±0.05 eV/atom)

CoO2
Space group P3m1 (No. 156), 36 atoms in the conventional cell
Cell: a = 5.599 Å, c = 13.638 Å
Co ×3 at 0.5046 0.4954 0.8345
Co ×3 at 0.1713 0.8287 0.5014
Co ×1 at 0.0000 0.0000 0.3361
Co ×1 at 0.0000 0.0000 0.7136
Co ×3 at 0.8340 0.1660 0.1674
Co ×1 at 0.3333 0.6667 0.0461
O ×3 at 0.8187 0.1813 0.9037
O ×1 at 0.6667 0.3333 0.7620
O ×3 at 0.4921 0.5079 0.5655
O ×3 at 0.6518 0.8259 0.7600
O ×1 at 0.3333 0.6667 0.4284
O ×1 at 0.3333 0.6667 0.9077
O ×3 at 0.1469 0.8531 0.2457
O ×3 at 0.2923 0.1462 0.4209
O ×1 at 0.0000 0.0000 0.0968
O ×1 at 0.0000 0.0000 0.5752
O ×3 at 0.9880 0.4940 0.0966
O ×1 at 0.6667 0.3333 0.2353
Volume 30.9 Å³ per formula unit, formation energy -0.841 eV/atom

K3PrP2O8
Space group P2_1/m (No. 11), 28 atoms in the conventional cell
Cell: a = 7.400 Å, b = 5.605 Å, c = 9.518 Å, β = 90.75 °
K ×2 at 0.7993 0.7500 0.4166
K ×2 at 0.3626 0.7500 0.0941
K ×2 at 0.5089 0.7500 0.6906
Pr ×2 at 0.0082 0.7500 0.7923
P ×2 at 0.8012 0.7500 0.0740
P ×2 at 0.7632 0.2500 0.5857
O ×2 at 0.0076 0.7500 0.0562
O ×2 at 0.7158 0.7500 0.9253
O ×4 at 0.7428 0.5255 0.1547
O ×4 at 0.8435 0.4738 0.6583
O ×2 at 0.8193 0.2500 0.4302
O ×2 at 0.5591 0.2500 0.6006
Volume 197.4 Å³ per formula unit, formation energy -2.917 eV/atom

Li2MnVH2P2O10
Space group P-1 (No. 2), 36 atoms in the conventional cell
Cell: a = 5.363 Å, b = 7.189 Å, c = 9.883 Å, α = 104.06 °, β = 99.95 °, γ = 106.40 °
Li ×2 at 0.4856 0.0602 0.8739
Li ×2 at 0.9851 0.5423 0.3747
Mn ×1 at 0.0000 0.5000 0.0000
Mn ×1 at 0.5000 0.5000 0.5000
V ×1 at 0.5000 0.0000 0.5000
V ×1 at 0.0000 0.0000 0.0000
P ×2 at 0.4671 0.6092 0.8350
P ×2 at 0.0300 0.8987 0.6603
H ×2 at 0.6069 0.3429 0.6796
H ×2 at 0.1054 0.8226 0.1800
O ×2 at 0.8797 0.2069 0.9197
O ×2 at 0.3764 0.6883 0.4203
O ×2 at 0.6307 0.4750 0.8607
O ×2 at 0.3208 0.0076 0.6575
O ×2 at 0.1518 0.9768 0.3673
O ×2 at 0.8244 0.4801 0.1560
O ×2 at 0.4324 0.6210 0.6794
O ×2 at 0.6020 0.8300 0.9393
O ×2 at 0.9349 0.1094 0.1834
O ×2 at 0.0814 0.3173 0.4439
Volume 171.2 Å³ per formula unit, formation energy -2.334 eV/atom

ScV2O2
Space group P-1 (No. 2), 20 atoms in the conventional cell
Cell: a = 6.189 Å, b = 6.391 Å, c = 7.586 Å, α = 90.04 °, β = 109.47 °, γ = 113.85 °
Sc ×1 at 0.5000 0.5000 0.5000
Sc ×1 at 0.0000 0.5000 0.5000
Sc ×1 at 0.0000 0.5000 0.0000
Sc ×1 at 0.0000 0.0000 0.5000
V ×2 at 0.6853 0.1210 0.0849
V ×2 at 0.1967 0.1220 0.1159
V ×2 at 0.6033 0.6542 0.1083
V ×2 at 0.5734 0.1024 0.6890
O ×2 at 0.7761 0.1619 0.3562
O ×2 at 0.3306 0.1325 0.4006
O ×2 at 0.7634 0.6467 0.3681
O ×2 at 0.7922 0.4270 0.6897
Volume 63.9 Å³ per formula unit, formation energy -1.942 eV/atom